# Crystal structures (calculated, machine-learned potential, ±0.05 eV/atom)

NdCoP
Space group P4/nmm (No. 129), 6 atoms in the conventional cell, origin choice 2
Cell: a = 3.932 Å, c = 6.736 Å
Nd ×2 at 0.2500 0.2500 0.3234; neighbours 6 P at 2.93–3.44 Å, 4 Co at 2.93 Å, 8 Nd at 3.66–3.93 Å
Co ×2 at 0.2500 0.7500 0.0000; neighbours 4 P at 2.34 Å, 4 Co at 2.78 Å, 4 Nd at 2.93 Å
P ×2 at 0.2500 0.2500 0.8123; neighbours 4 Co at 2.34 Å, 6 Nd at 2.93–3.44 Å
Volume 52.1 Å³ per formula unit, formation energy −1.042 eV/atom

CaSi
Space group Pnma (No. 62), 24 atoms in the conventional cell
Cell: a = 14.417 Å, b = 3.746 Å, c = 11.159 Å
Ca ×4 at 0.8462 0.7500 0.1336; neighbours 6 Si at 2.99–3.12 Å, 7 Ca at 3.39–4.07 Å
Ca ×4 at 0.8120 0.7500 0.8328; neighbours 5 Si at 3.15–3.51 Å, 8 Ca at 3.39–4.09 Å
Ca ×4 at 0.8904 0.7500 0.5278; neighbours 6 Si at 3.04–3.57 Å, 9 Ca at 3.59–4.09 Å
Si ×4 at 0.5688 0.7500 0.8193; neighbours 2 Si at 2.42 Å, 6 Ca at 3.04–3.51 Å
Si ×4 at 0.5279 0.7500 0.2380; neighbours 3 Si at 2.42–2.50 Å, 6 Ca at 2.99–3.57 Å
Si ×4 at 0.5430 0.7500 0.4611; neighbours 3 Si at 2.41–2.50 Å, 5 Ca at 3.03–3.15 Å
Volume 50.2 Å³ per formula unit, formation energy −0.259 eV/atom

Na4ZnGe3P6O24
Space group P1 (No. 1), 114 atoms in the conventional cell
Cell: a = 8.357 Å, b = 8.376 Å, c = 21.283 Å, α = 89.81 °, β = 90.00 °, γ = 60.25 °
Na: neighbours 6 to 8 O at 2.15–3.03 Å
Zn: neighbours 5 to 6 O at 1.95–2.19 Å
Ge: neighbours 6 O at 1.80–1.94 Å
P: neighbours 4 O at 1.48–1.58 Å
O: neighbours 1 P at 1.48–1.58 Å, 0 to 1 Zn at 1.95–2.19 Å, 0 to 3 Na at 2.15–3.03 Å, 0 to 1 Ge at 1.80–1.94 Å
Volume 431.1 Å³ per formula unit, formation energy −2.357 eV/atom